## Crystal structures (calculated, machine-learned potential, ±0.05 eV per atom)

### LiSc2Rh
Space group Fm-3m (No. 225), 16 atoms in the conventional cell
Cell: a = 6.528 Å
Li ×4 at 0.5000 0.0000 0.5000; neighbours 8 Sc at 2.83 Å, 6 Rh at 3.26 Å
Sc ×8 at 0.7500 0.2500 0.2500; neighbours 4 Rh at 2.83 Å, 4 Li at 2.83 Å, 6 Sc at 3.26 Å
Rh ×4 at 0.0000 0.0000 0.5000; neighbours 8 Sc at 2.83 Å, 6 Li at 3.26 Å
Volume 69.5 Å³ per formula unit, formation energy -2.05 eV per formula unit

### W4PCl11
Space group C2/m (No. 12), 64 atoms in the conventional cell
Cell: a = 13.093 Å, b = 9.847 Å, c = 11.334 Å, β = 91.12 °
P ×4 at 0.6701 0.0000 0.7485; neighbours 1 Cl at 2.01 Å, 4 W at 2.37 Å
W ×8 at 0.7780 0.8677 0.8737; neighbours 1 P at 2.37 Å, 5 Cl at 2.40–2.55 Å, 2 W at 2.61–2.79 Å
W ×8 at 0.7779 0.8677 0.6279; neighbours 1 P at 2.37 Å, 5 Cl at 2.39–2.55 Å, 2 W at 2.60–2.79 Å
Cl ×8 at 0.4264 0.3432 0.7541; neighbours 2 W at 2.40 Å
Cl ×4 at 0.5165 0.0000 0.7459; neighbours 1 P at 2.01 Å
Cl ×8 at 0.2031 0.1862 0.7490; neighbours 2 W at 2.47 Å
Cl ×4 at 0.8749 0.0000 0.0136; neighbours 2 W at 2.40 Å
Cl ×8 at 0.6420 0.8298 0.0118; neighbours 2 W at 2.42–2.55 Å
Cl ×4 at 0.8749 0.0000 0.4928; neighbours 2 W at 2.39 Å
Cl ×8 at 0.6421 0.8296 0.4835; neighbours 2 W at 2.42–2.55 Å
Volume 365.2 Å³ per formula unit, formation energy -14.72 eV per formula unit

### Sr3LaI9
Space group Pc (No. 7), 52 atoms in the conventional cell
Cell: a = 8.279 Å, b = 7.601 Å, c = 32.481 Å, β = 91.84 °
Sr ×2 at 0.6628 0.9624 0.0685; neighbours 7 I at 3.26–3.45 Å
Sr ×2 at 0.7017 0.9932 0.3079; neighbours 8 I at 3.22–3.60 Å
Sr ×2 at 0.3268 0.9801 0.4318; neighbours 7 I at 3.28–3.48 Å
Sr ×2 at 0.2855 0.9789 0.1910; neighbours 8 I at 3.25–3.69 Å
Sr ×2 at 0.2084 0.5254 0.3082; neighbours 8 I at 3.23–3.64 Å
Sr ×2 at 0.1662 0.5219 0.0694; neighbours 7 I at 3.25–3.52 Å
La ×2 at 0.7935 0.5201 0.1932; neighbours 8 I at 3.16–3.46 Å
La ×2 at 0.8271 0.5439 0.4320; neighbours 7 I at 3.19–3.36 Å
I ×2 at 0.9763 0.8096 0.1312; neighbours 1 La at 3.37 Å, 3 Sr at 3.39–3.45 Å
I ×2 at 0.9911 0.8237 0.2493; neighbours 1 La at 3.34 Å, 3 Sr at 3.35–3.44 Å
I ×2 at 0.0052 0.8238 0.3707; neighbours 1 La at 3.29 Å, 3 Sr at 3.43–3.51 Å
I ×2 at 0.8917 0.7218 0.0081; neighbours 1 La at 3.23 Å, 2 Sr at 3.32–3.34 Å
I ×2 at 0.8386 0.3295 0.1033; neighbours 1 La at 3.29 Å, 2 Sr at 3.30–3.33 Å
I ×2 at 0.8412 0.3880 0.2947; neighbours 2 Sr at 3.23–3.25 Å, 1 La at 3.46 Å
I ×2 at 0.6481 0.1377 0.2027; neighbours 1 La at 3.17 Å, 2 Sr at 3.25–3.60 Å
I ×2 at 0.6542 0.1880 0.4007; neighbours 1 La at 3.21 Å, 2 Sr at 3.32–3.39 Å
I ×2 at 0.5941 0.7553 0.4909; neighbours 1 La at 3.19 Å, 2 Sr at 3.35 Å
I ×2 at 0.4909 0.6738 0.1324; neighbours 1 La at 3.35 Å, 3 Sr at 3.37–3.52 Å
I ×2 at 0.5028 0.6851 0.2496; neighbours 1 La at 3.32 Å, 3 Sr at 3.37–3.41 Å
I ×2 at 0.5201 0.6906 0.3709; neighbours 1 La at 3.36 Å, 3 Sr at 3.39–3.47 Å
I ×2 at 0.3935 0.7530 0.0098; neighbours 3 Sr at 3.26–3.30 Å
I ×2 at 0.3366 0.1564 0.0994; neighbours 3 Sr at 3.25–3.31 Å
I ×2 at 0.3316 0.1217 0.2995; neighbours 3 Sr at 3.22–3.69 Å
I ×2 at 0.1534 0.3839 0.2016; neighbours 1 La at 3.16 Å, 2 Sr at 3.29–3.64 Å
I ×2 at 0.1429 0.3462 0.4007; neighbours 1 La at 3.21 Å, 2 Sr at 3.31–3.36 Å
I ×2 at 0.0850 0.7538 0.4907; neighbours 1 La at 3.24 Å, 2 Sr at 3.30–3.36 Å
Volume 510.8 Å³ per formula unit, formation energy -24.38 eV per formula unit